# Crystal structures (calculated, ±0.03 eV/atom)

### Li6Fe3SbP6O24
Space group P1 (No. 1), 40 atoms in the conventional cell
Cell: a = 8.278 Å, b = 8.340 Å, c = 8.963 Å, α = 62.44 °, β = 89.98 °, γ = 60.29 °
Li ×1 at 0.9257 0.4010 0.8594; neighbours 4 O at 1.94–2.00 Å
Li ×1 at 0.6738 0.0504 0.8656; neighbours 4 O at 1.93–2.06 Å
Li ×1 at 0.5355 0.9062 0.6345; neighbours 3 O at 1.96–1.99 Å
Li ×1 at 0.3430 0.9286 0.1425; neighbours 4 O at 1.89–2.02 Å
Li ×1 at 0.0902 0.5657 0.1428; neighbours 4 O at 1.95–2.02 Å
Li ×1 at 0.7185 0.1940 0.1382; neighbours 4 O at 1.92–2.09 Å
Fe ×1 at 0.8592 0.2716 0.5698; neighbours 6 O at 1.94–2.05 Å
Fe ×1 at 0.6526 0.6736 0.9747; neighbours 6 O at 2.02–2.22 Å
Fe ×1 at 0.3518 0.2881 0.0525; neighbours 6 O at 2.00–2.16 Å
Sb ×1 at 0.1530 0.6948 0.4479; neighbours 6 O at 1.91–1.99 Å
P ×1 at 0.5527 0.4882 0.7540; neighbours 4 O at 1.51–1.55 Å
P ×1 at 0.2509 0.1918 0.7528; neighbours 4 O at 1.50–1.56 Å
P ×1 at 0.9618 0.7772 0.7601; neighbours 4 O at 1.52–1.55 Å
P ×1 at 0.0365 0.1944 0.2537; neighbours 4 O at 1.49–1.60 Å
P ×1 at 0.7620 0.7710 0.2563; neighbours 4 O at 1.49–1.60 Å
P ×1 at 0.4706 0.4828 0.2713; neighbours 4 O at 1.50–1.61 Å
O ×1 at 0.4819 0.6721 0.1360; neighbours 1 P at 1.53 Å, 1 Li at 1.89 Å, 1 Fe at 2.02 Å
O ×1 at 0.8644 0.3332 0.0860; neighbours 1 P at 1.54 Å, 2 Li at 1.98 Å, 1 Fe at 2.14 Å
O ×1 at 0.7537 0.3870 0.7265; neighbours 1 P at 1.53 Å, 1 Li at 1.94 Å, 1 Fe at 2.02 Å
O ×1 at 0.8066 0.7497 0.0968; neighbours 1 P at 1.54 Å, 2 Li at 1.97–2.06 Å, 1 Fe at 2.16 Å
O ×1 at 0.5131 0.6635 0.7886; neighbours 1 P at 1.51 Å, 1 Li at 1.96 Å, 1 Fe at 2.09 Å
O ×1 at 0.3974 0.6004 0.5808; neighbours 1 P at 1.55 Å, 1 Sb at 1.92 Å
O ×1 at 0.1269 0.1283 0.7059; neighbours 1 P at 1.50 Å, 1 Fe at 1.96 Å
O ×1 at 0.4671 0.0294 0.7873; neighbours 1 P at 1.53 Å, 2 Li at 1.96–1.99 Å, 1 Fe at 2.20 Å
O ×1 at 0.8149 0.7121 0.7775; neighbours 1 P at 1.54 Å, 2 Li at 1.99 Å, 1 Fe at 2.22 Å
O ×1 at 0.9637 0.1831 0.4076; neighbours 1 P at 1.49 Å, 1 Fe at 1.94 Å
O ×1 at 0.1514 0.9559 0.2841; neighbours 1 P at 1.60 Å, 1 Sb at 1.98 Å, 1 Li at 2.02 Å
O ×1 at 0.8227 0.5596 0.4179; neighbours 1 P at 1.49 Å, 1 Fe at 1.99 Å
O ×1 at 0.1898 0.4173 0.5920; neighbours 1 P at 1.56 Å, 1 Sb at 1.91 Å
O ×1 at 0.8665 0.9979 0.7410; neighbours 1 P at 1.52 Å, 1 Li at 1.93 Å, 1 Fe at 2.05 Å
O ×1 at 0.0165 0.7982 0.5897; neighbours 1 P at 1.55 Å, 1 Sb at 1.92 Å
O ×1 at 0.1763 0.2645 0.2260; neighbours 1 P at 1.51 Å, 1 Li at 1.97 Å, 1 Fe at 2.14 Å
O ×1 at 0.5516 0.9541 0.2081; neighbours 1 P at 1.52 Å, 1 Li at 1.96 Å, 1 Fe at 2.07 Å
O ×1 at 0.8893 0.8529 0.2897; neighbours 1 P at 1.60 Å, 1 Sb at 1.98 Å, 1 Li at 2.09 Å
O ×1 at 0.6029 0.3624 0.4524; neighbours 1 P at 1.50 Å, 1 Fe at 1.96 Å
O ×1 at 0.4967 0.3336 0.2090; neighbours 1 P at 1.51 Å, 1 Li at 1.92 Å, 1 Fe at 2.12 Å
O ×1 at 0.2131 0.2150 0.9122; neighbours 1 P at 1.54 Å, 2 Li at 1.99–2.00 Å, 1 Fe at 2.16 Å
O ×1 at 0.2522 0.5956 0.2845; neighbours 1 P at 1.61 Å, 1 Sb at 1.99 Å, 1 Li at 2.02 Å
O ×1 at 0.1411 0.6072 0.9197; neighbours 1 P at 1.52 Å, 1 Li at 1.95 Å, 1 Fe at 2.00 Å
O ×1 at 0.5513 0.2987 0.9045; neighbours 1 P at 1.54 Å, 2 Li at 2.01–2.04 Å, 1 Fe at 2.13 Å
Volume 454.8 Å³ per formula unit, formation energy -2.366 eV/atom

### Li4Fe5SbP6O24
Space group P1 (No. 1), 40 atoms in the conventional cell
Cell: a = 8.254 Å, b = 8.352 Å, c = 8.521 Å, α = 62.56 °, β = 63.31 °, γ = 65.35 °
Li ×1 at 0.3439 0.7751 0.1198; neighbours 5 O at 1.94–2.31 Å
Li ×1 at 0.6774 0.2255 0.8627; neighbours 5 O at 1.94–2.28 Å
Li ×1 at 0.7395 0.5626 0.2879; neighbours 4 O at 1.99–2.44 Å
Li ×1 at 0.3393 0.8760 0.5839; neighbours 5 O at 1.96–2.29 Å
Fe ×1 at 0.9933 0.0042 0.9981; neighbours 6 O at 2.03–2.40 Å
Fe ×1 at 0.3453 0.3599 0.3401; neighbours 6 O at 1.93–2.15 Å
Fe ×1 at 0.4523 0.4261 0.6150; neighbours 5 O at 2.07–2.15 Å
Fe ×1 at 0.1482 0.1324 0.1661; neighbours 6 O at 2.01–2.41 Å
Fe ×1 at 0.6728 0.6444 0.6488; neighbours 6 O at 2.04–2.22 Å
Sb ×1 at 0.8817 0.8259 0.7973; neighbours 4 O at 2.10–2.26 Å, 1 P at 2.85 Å
P ×1 at 0.4290 0.0671 0.7477; neighbours 4 O at 1.52–1.54 Å
P ×1 at 0.7584 0.4060 0.0522; neighbours 4 O at 1.52–1.57 Å
P ×1 at 0.1062 0.7372 0.4641; neighbours 4 O at 1.51–1.56 Å, 1 Sb at 2.85 Å
P ×1 at 0.9384 0.2766 0.5249; neighbours 4 O at 1.51–1.58 Å
P ×1 at 0.2475 0.5663 0.9566; neighbours 4 O at 1.49–1.60 Å
P ×1 at 0.5408 0.9591 0.2390; neighbours 4 O at 1.52–1.54 Å
O ×1 at 0.6907 0.4386 0.8984; neighbours 1 P at 1.52 Å, 1 Li at 1.99 Å, 1 Fe at 2.05 Å
O ×1 at 0.9319 0.6682 0.6171; neighbours 1 P at 1.55 Å, 1 Fe at 2.11 Å, 1 Sb at 2.26 Å
O ×1 at 0.5443 0.9027 0.6773; neighbours 1 P at 1.52 Å, 1 Fe at 2.04 Å, 1 Li at 2.29 Å
O ×1 at 0.2637 0.0063 0.9203; neighbours 1 P at 1.54 Å, 1 Li at 1.99 Å, 2 Fe at 2.03–2.41 Å
O ×1 at 0.5418 0.1445 0.7850; neighbours 1 P at 1.53 Å, 1 Li at 1.96 Å, 1 Fe at 2.13 Å
O ×1 at 0.3488 0.2423 0.6016; neighbours 1 P at 1.54 Å, 2 Fe at 1.99–2.11 Å
O ×1 at 0.9286 0.2369 0.0588; neighbours 1 P at 1.52 Å, 2 Fe at 2.04–2.08 Å
O ×1 at 0.6054 0.3816 0.2437; neighbours 1 P at 1.54 Å, 1 Fe at 1.98 Å, 1 Li at 2.44 Å
O ×1 at 0.9541 0.1892 0.3970; neighbours 1 P at 1.51 Å, 1 Fe at 2.01 Å
O ×1 at 0.2912 0.5850 0.4286; neighbours 1 P at 1.54 Å, 2 Fe at 2.13–2.15 Å, 1 Li at 2.31 Å
O ×1 at 0.9518 0.1307 0.7174; neighbours 1 P at 1.55 Å, 1 Li at 2.04 Å, 1 Fe at 2.25 Å
O ×1 at 0.2011 0.3892 0.0131; neighbours 1 P at 1.49 Å, 1 Fe at 2.05 Å
O ×1 at 0.8109 0.5811 0.0204; neighbours 1 P at 1.57 Å, 1 Li at 2.03 Å, 1 Sb at 2.13 Å
O ×1 at 0.0714 0.8649 0.2804; neighbours 1 P at 1.51 Å, 1 Li at 2.07 Å, 2 Fe at 2.23–2.40 Å
O ×1 at 0.7365 0.4178 0.5594; neighbours 1 P at 1.58 Å, 2 Li at 2.05–2.28 Å, 2 Fe at 2.14 Å
O ×1 at 0.1319 0.8333 0.5680; neighbours 1 P at 1.56 Å, 1 Li at 1.96 Å, 1 Sb at 2.11 Å
O ×1 at 0.3916 0.6014 0.7554; neighbours 1 P at 1.56 Å, 1 Li at 2.06 Å, 2 Fe at 2.07–2.20 Å
O ×1 at 0.0721 0.7459 0.9377; neighbours 1 P at 1.60 Å, 1 Sb at 2.10 Å, 1 Fe at 2.21 Å
O ×1 at 0.5970 0.7729 0.3889; neighbours 1 P at 1.54 Å, 2 Li at 1.99–2.15 Å, 1 Fe at 2.22 Å
O ×1 at 0.4139 0.9403 0.1659; neighbours 1 P at 1.52 Å, 1 Li at 1.94 Å, 1 Fe at 2.11 Å
O ×1 at 0.7179 0.0099 0.0806; neighbours 1 P at 1.54 Å, 1 Li at 1.94 Å, 1 Fe at 2.04 Å
O ×1 at 0.4188 0.1088 0.3332; neighbours 1 P at 1.54 Å, 1 Fe at 1.95 Å, 1 Li at 2.18 Å
O ×1 at 0.0766 0.3953 0.4314; neighbours 1 P at 1.52 Å, 1 Fe at 1.93 Å
O ×1 at 0.3170 0.5689 0.0932; neighbours 1 P at 1.52 Å, 1 Li at 1.95 Å, 1 Fe at 2.06 Å
Volume 449.1 Å³ per formula unit, formation energy -2.237 eV/atom

### LiFe3SiPO8
Space group Pc (No. 7), 28 atoms in the conventional cell
Cell: a = 5.460 Å, b = 6.673 Å, c = 9.982 Å, β = 123.11 °
Li ×2 at 0.8053 0.8112 0.9918; neighbours 5 O at 1.98–2.37 Å
Fe ×2 at 0.4377 0.6317 0.3983; neighbours 4 O at 2.01–2.05 Å
Fe ×2 at 0.1822 0.4022 0.1138; neighbours 5 O at 1.95–2.19 Å
Fe ×2 at 0.5255 0.9637 0.1892; neighbours 5 O at 2.00–2.18 Å
Si ×2 at 0.7661 0.5033 0.7328; neighbours 4 O at 1.64–1.66 Å
P ×2 at 0.1549 0.9528 0.8312; neighbours 4 O at 1.51–1.56 Å
O ×2 at 0.5040 0.3584 0.7173; neighbours 1 Si at 1.66 Å, 3 Fe at 2.03–2.18 Å
O ×2 at 0.7759 0.5261 0.0716; neighbours 1 Si at 1.65 Å, 2 Fe at 2.01–2.18 Å, 1 Li at 2.10 Å
O ×2 at 0.0703 0.5745 0.3927; neighbours 1 Si at 1.64 Å, 2 Fe at 1.95–2.01 Å
O ×2 at 0.8957 0.9335 0.1946; neighbours 1 P at 1.53 Å, 1 Li at 1.98 Å, 1 Fe at 2.00 Å
O ×2 at 0.4414 0.9372 0.3743; neighbours 1 P at 1.56 Å, 2 Fe at 2.05–2.14 Å, 1 Li at 2.37 Å
O ×2 at 0.1834 0.2574 0.2844; neighbours 1 P at 1.51 Å, 1 Fe at 1.95 Å
O ×2 at 0.1335 0.0459 0.4789; neighbours 1 P at 1.54 Å, 1 Fe at 2.02 Å, 1 Li at 2.10 Å
O ×2 at 0.6240 0.7209 0.7289; neighbours 1 Si at 1.64 Å, 2 Fe at 2.15–2.19 Å, 1 Li at 2.32 Å
Volume 152.3 Å³ per formula unit, formation energy -2.188 eV/atom